JNi2 (Fd-3m), J = Ce, Pr, Nd, Gd, Ho and Lu (computed, ±0.05 eV/atom)

| compound | a (Å) | volume per formula unit (Å³) | formation energy (eV/atom) |
| --- | --- | --- | --- |
| CeNi2 | 7.218 | 47.0 | −0.399 |
| PrNi2 | 7.266 | 47.9 | −0.363 |
| NdNi2 | 7.245 | 47.5 | −0.368 |
| GdNi2 | 7.191 | 46.5 | −0.396 |
| HoNi2 | 7.117 | 45.1 | −0.456 |
| LuNi2 | 7.061 | 44.0 | −0.485 |


XNi2Si2 (I4/mmm), X = Th, U, Np and Pu (±0.07 eV/atom)

| compound | a (Å) | c (Å) | volume per formula unit (Å³) | X–Si distance (Å) | formation energy from the elements (eV/atom) |
| --- | --- | --- | --- | --- | --- |
| ThNi2Si2 | 4.058 | 9.532 | 78.5 | 3.12 | -0.888 |
| UNi2Si2 | 3.930 | 9.541 | 73.7 | 3.02 | -0.713 |
| NpNi2Si2 | 3.924 | 9.633 | 74.2 | 3.02 | -0.705 |
| PuNi2Si2 | 3.927 | 9.661 | 74.5 | 3.03 | -0.758 |


LNi3 (R-3m), L = Sm, Gd, Tb, Dy, Ho, Er and Tm (±0.05 eV/atom)

compound	a (Å)	c (Å)	volume per formula unit (Å³)	L–Ni distance (Å)	formation energy (eV/atom)
SmNi3	4.975	24.447	58.2	2.86	-0.370
GdNi3	4.967	24.376	57.9	2.85	-0.375
TbNi3	4.947	24.303	57.2	2.83	-0.395
DyNi3	4.936	24.237	56.8	2.83	-0.406
HoNi3	4.927	24.184	56.5	2.82	-0.414
ErNi3	4.918	24.128	56.2	2.81	-0.418
TmNi3	4.910	24.081	55.9	2.81	-0.422